L6ReN4 (P4_2/nmc), L = K, Rb and Cs (computed, ±1.2 kcal/mol per atom)

- K6ReN4: a 8.342 Å, c 6.786 Å, volume per formula unit 236.1 Å³, L–N distance 2.77 Å, energy of formation 3 kcal/mol
- Rb6ReN4: a 8.609 Å, c 7.201 Å, volume per formula unit 266.9 Å³, L–N distance 2.89 Å, energy of formation 13 kcal/mol
- Cs6ReN4: a 8.889 Å, c 7.722 Å, volume per formula unit 305.0 Å³, L–N distance 2.94 Å, energy of formation -1 kcal/mol

X6WN4 (P4_2/nmc), X = K, Rb and Cs (±5 kJ/mol per atom)

compound,a (Å),c (Å),volume per formula unit (Å³),X–N distance (Å),energy of formation (kJ/mol)
K6WN4,8.077,6.640,216.6,2.73,-126
Rb6WN4,8.382,7.009,246.2,2.84,-48
Cs6WN4,8.795,7.478,289.2,2.93,-81

Q9Fe2Se7 (P2_13), Q = K, Rb and Cs (±0.03 eV per atom)

compound   a (Å)   Q–Se distance (Å)  formation energy from the elements (eV per formula unit)
K9Fe2Se7   13.010  3.15               −20.87
Rb9Fe2Se7  13.462  3.26               −20.77
Cs9Fe2Se7  13.986  3.39               −21.49

AAcO3 (Pm-3m), A = K, Rb and Cs (±0.04 eV per atom)

- KAcO3: a 4.571 Å, volume per formula unit 95.5 Å³, A–O distance 3.23 Å, formation energy -9.40 eV per formula unit
- RbAcO3: a 4.595 Å, volume per formula unit 97.0 Å³, A–O distance 3.25 Å, formation energy -9.55 eV per formula unit
- CsAcO3: a 4.644 Å, volume per formula unit 100.1 Å³, A–O distance 3.28 Å, formation energy -9.68 eV per formula unit

LAg3Se2 (C2/m), L = K, Rb and Cs (±3 kJ/mol per atom)

| compound | a (Å) | b (Å) | c (Å) | β (°) | L–Se distance (Å) | formation energy (kJ/mol) |
| --- | --- | --- | --- | --- | --- | --- |
| KAg3Se2 | 16.455 | 4.321 | 8.711 | 115.5 | 3.33 | -292 |
| RbAg3Se2 | 16.519 | 4.346 | 8.809 | 113.9 | 3.45 | -301 |
| CsAg3Se2 | 16.585 | 4.370 | 9.022 | 112.6 | 3.58 | -318 |

JBO2 (R-3c), J = K, Rb and Cs (±0.03 eV per atom)

| compound | a (Å) | c (Å) | volume per formula unit (Å³) | J–O distance (Å) | formation energy (eV per formula unit) |
| --- | --- | --- | --- | --- | --- |
| KBO2 | 12.689 | 7.182 | 55.6 | 2.74 | -10.31 |
| RbBO2 | 13.082 | 7.654 | 63.0 | 2.88 | -10.22 |
| CsBO2 | 13.630 | 8.167 | 73.0 | 3.00 | -10.19 |